## Crystal structure (computed, ±0.03 eV/atom)

### Ba2BiSbO6
Space group R-3 (No. 148), 30 atoms in the conventional cell
Cell: a = 6.044 Å, c = 14.625 Å
Ba ×6 at 0.3333 0.6667 0.4159
Bi ×3 at 0.6667 0.3333 0.3333
Sb ×3 at 0.3333 0.6667 0.1667
O ×18 at 0.5320 0.5587 0.2449
Volume 154.2 Å³ per formula unit, formation energy -2.286 eV/atom
Same arrangement of atoms: CoLa2GaO6, MgLa2SnO6, CoNiLa2O6, Ba2PrSnO6


## Crystal structures (±5 kJ/mol per atom)

### Bi2Se2S
Space group Pnma (No. 62), 20 atoms in the conventional cell
Cell: a = 11.579 Å, b = 4.045 Å, c = 11.355 Å
Bi ×4 at 0.5178 0.7500 0.6657; neighbours 3 S at 2.68–2.97 Å, 4 Se at 2.82–3.43 Å
Bi ×4 at 0.6603 0.2500 0.9610; neighbours 5 Se at 2.70–3.08 Å, 2 S at 3.39 Å
Se ×4 at 0.5535 0.7500 0.1347; neighbours 5 Bi at 2.70–3.15 Å
Se ×4 at 0.7241 0.7500 0.7978; neighbours 4 Bi at 2.82–3.43 Å
S ×4 at 0.6226 0.2500 0.5533; neighbours 5 Bi at 2.68–3.39 Å
Volume 133.0 Å³ per formula unit, formation energy -144 kJ/mol

---

### ZrCrFe
Space group Amm2 (No. 38), 24 atoms in the conventional cell
Cell: a = 8.275 Å, b = 5.021 Å, c = 8.596 Å
Zr ×4 at 0.6863 0.5000 0.8324; neighbours 7 Fe at 2.90–2.96 Å, 5 Cr at 2.95 Å, 4 Zr at 3.04–3.08 Å
Zr ×4 at 0.8096 0.5000 0.1651; neighbours 5 Fe at 2.91–2.94 Å, 7 Cr at 2.94–2.96 Å, 4 Zr at 3.04–3.15 Å
Cr ×2 at 0.5000 0.5000 0.3359; neighbours 6 Fe at 2.47–2.51 Å, 6 Zr at 2.95 Å
Cr ×4 at 0.0000 0.7461 0.9141; neighbours 4 Cr at 2.45–2.55 Å, 2 Fe at 2.56 Å, 6 Zr at 2.94–2.96 Å
Cr ×2 at 0.0000 0.5000 0.6686; neighbours 4 Cr at 2.45–2.53 Å, 2 Fe at 2.55 Å, 6 Zr at 2.95 Å
Fe ×4 at 0.7469 0.5000 0.4983; neighbours 4 Cr at 2.47–2.56 Å, 2 Fe at 2.52 Å, 6 Zr at 2.91–2.94 Å
Fe ×4 at 0.5000 0.2525 0.0879; neighbours 2 Cr at 2.47–2.51 Å, 4 Fe at 2.49–2.54 Å, 6 Zr at 2.90–2.96 Å
Volume 44.6 Å³ per formula unit, formation energy -37 kJ/mol


## Lowest-energy products of mixtures of solids, 0 K

Bi2Se3 + Ag2Se → 2 AgBiSe2   -12 ± 20 kJ/mol
2 YbCl3 + 3 Ba → 2 Yb + 3 BaCl2   -738 ± 20 kJ/mol
2 Cs2O + IrO2 → Cs4IrO4   -230 ± 14 kJ/mol
Cr2S3 + Ni: no products of lower energy found
SnCl4 + FeCl3: no products of lower energy found
5 La2Te3 + 5 Tl2Te3 → 6 LaTe2 + 4 LaTe3 + 2 Tl5Te3   -273 ± 120 kJ/mol
CsCl + In: no products of lower energy found
Pr2Te3 + Ce2Te3: no products of lower energy found
3 FeSe + 2 Tb → 3 Fe + Tb2Se3   -874 ± 30 kJ/mol
XeF2 + GeF4: no products of lower energy found


## Polymorphs of CuBi2Se4O12 (±12 kJ/mol)

1) P2_1/c, 280.1 Å³ per formula unit, relative energy 0.0 kJ/mol
   Cu: 4 O at 1.93–1.97 Å
   Bi: 7 O at 2.22–2.66 Å
   Se: 3 O at 1.67–1.73 Å
   O: 1 Se at 1.67–1.73 Å, 0 to 2 Bi at 2.22–2.66 Å, 0 to 1 Cu at 1.93–1.97 Å

2) P2_1/c, 287.8 Å³ per formula unit, relative energy 6.0 kJ/mol
   Cu: 4 O at 1.91–1.93 Å
   Bi: 8 O at 2.25–2.87 Å
   Se: 3 O at 1.68–1.72 Å
   O: 1 Se at 1.68–1.72 Å, 0 to 2 Bi at 2.25–2.87 Å, 0 to 1 Cu at 1.91–1.93 Å


## Lowest-energy products of mixtures of solids, 0 K

Bi2Se3 + CaSe: no products of lower energy found
2 MnBr2 + 2 Hf → HfBr4 + HfMn2   -5 ± 4 kcal/mol
Er2O3 + CO2: no products of lower energy found
Hg2Cl2 + YbCl3: no products of lower energy found
BeI2 + Ta: no products of lower energy found
Nd2S3 + SiS2 → Nd2SiS5   -7 ± 4 kcal/mol


## Selenides of Bi (±0.7 kcal/mol per atom of the compound)

- Bi4Se3: Se per Bi 0.75, formation energy per Bi -10 kcal/mol, formation energy per Se -13 kcal/mol
- BiSe: Se per Bi 1.00, formation energy per Bi -12 kcal/mol, formation energy per Se -12 kcal/mol
- Bi2Se3: Se per Bi 1.50, formation energy per Bi -18 kcal/mol, formation energy per Se -12 kcal/mol
- BiSe2: Se per Bi 2.00, formation energy per Bi -17 kcal/mol, formation energy per Se -9 kcal/mol

Bi4Se3 + Se -> 4 BiSe: -11 ± 7 kcal/mol, or -11 per Se


## Lowest-energy products of mixtures of solids, 0 K

Bi2Se3 + Yb2Se3: no products of lower energy found

RuTe2 + MoTe2: no products of lower energy found

2 PaCl5 + Sn = 2 PaCl4 + SnCl2
Formation energies (eV): PaCl5 -12.315; Sn 0.000; PaCl4 -11.098; SnCl2 -3.461.
ΔE = 2×(-11.098) + 1×(-3.461) − 2×(-12.315) − 1×(0.000) ≈ -1.03 ± 0.3 eV

MgO + SnO2: no products of lower energy found

TiSe2 + Ga2Se3: no products of lower energy found

AsF3 + Ho = As + HoF3
Formation energies (eV): AsF3 -9.006; Ho 0.000; As 0.000; HoF3 -17.652.
ΔE = 1×(0.000) + 1×(-17.652) − 1×(-9.006) − 1×(0.000) ≈ -8.65 ± 0.1 eV


## Polymorphs of KBiP2Se6 (±7 meV/atom)

a) P2_1, 268.2 Å³ per formula unit, energy above the lowest 3 meV/atom; a = 6.896 Å, b = 7.634 Å, c = 10.191 Å, β = 91.5 °
   K: 9 Se at 3.29–3.69 Å
   Bi: 8 Se at 2.81–3.53 Å
   P: 3 Se at 2.12–2.23 Å, 1 P at 2.24 Å
   Se: 1 P at 2.12–2.23 Å, 0 to 2 Bi at 2.81–3.53 Å, 0 to 3 K at 3.29–3.69 Å

b) P2_1/c, 267.9 Å³ per formula unit, energy above the lowest 0 meV/atom; a = 12.279 Å, b = 7.553 Å, c = 12.375 Å, β = 111.0 °
   K: 9 Se at 3.26–4.19 Å
   Bi: 7 Se at 2.83–3.58 Å
   P: 3 Se at 2.15–2.22 Å, 1 P at 2.24 Å
   Se: 1 P at 2.15–2.22 Å, 0 to 2 Bi at 2.83–3.58 Å, 0 to 3 K at 3.26–4.19 Å